## Relaxed crystal structures (calculated, ±3 kJ/mol per atom)

### SrMg14YO16
Space group Pmmm (No. 47), 32 atoms in the conventional cell
Cell: a = 4.408 Å, b = 8.671 Å, c = 8.799 Å
Sr ×1 at 0.5000 0.5000 0.0000; neighbours 6 O at 2.20–2.37 Å
Y ×1 at 0.5000 0.5000 0.5000; neighbours 6 O at 2.12–2.26 Å
Mg ×1 at 0.5000 0.0000 0.5000; neighbours 6 O at 2.07–2.20 Å
Mg ×1 at 0.5000 0.0000 0.0000; neighbours 6 O at 1.97–2.23 Å
Mg ×2 at 0.0000 0.5000 0.7550; neighbours 6 O at 2.16–2.24 Å
Mg ×2 at 0.0000 0.0000 0.7510; neighbours 6 O at 2.16–2.21 Å
Mg ×2 at 0.0000 0.7646 0.5000; neighbours 6 O at 2.04–2.29 Å
Mg ×2 at 0.0000 0.7631 0.0000; neighbours 6 O at 2.05–2.28 Å
Mg ×4 at 0.5000 0.7642 0.7527; neighbours 6 O at 2.05–2.29 Å
O ×2 at 0.5000 0.7610 0.5000; neighbours 5 Mg at 2.07–2.22 Å, 1 Y at 2.26 Å
O ×2 at 0.5000 0.7730 0.0000; neighbours 5 Mg at 1.97–2.21 Å, 1 Sr at 2.37 Å
O ×4 at 0.0000 0.7511 0.7500; neighbours 6 Mg at 2.16–2.21 Å
O ×1 at 0.0000 0.5000 0.5000; neighbours 2 Y at 2.20 Å, 4 Mg at 2.24–2.29 Å
O ×1 at 0.0000 0.5000 0.0000; neighbours 4 Mg at 2.16–2.28 Å, 2 Sr at 2.20 Å
O ×1 at 0.0000 0.0000 0.5000; neighbours 6 Mg at 2.04–2.21 Å
O ×1 at 0.0000 0.0000 0.0000; neighbours 6 Mg at 2.05–2.20 Å
O ×2 at 0.5000 0.5000 0.7410; neighbours 1 Y at 2.12 Å, 4 Mg at 2.21–2.29 Å, 1 Sr at 2.28 Å
O ×2 at 0.5000 0.0000 0.7461; neighbours 6 Mg at 2.05–2.23 Å
Volume 336.3 Å³ per formula unit, formation energy -9064 kJ/mol

### SrMg14ZnO16
Space group Pmmm (No. 47), 32 atoms in the conventional cell
Cell: a = 4.330 Å, b = 8.492 Å, c = 8.549 Å
Sr ×1 at 0.0000 0.5000 0.5000; neighbours 6 O at 2.17–2.32 Å
Mg ×1 at 0.0000 0.0000 0.0000; neighbours 6 O at 2.05–2.17 Å
Mg ×1 at 0.0000 0.5000 0.0000; neighbours 6 O at 1.95–2.17 Å
Mg ×2 at 0.5000 0.7602 0.5000; neighbours 6 O at 2.04–2.21 Å
Mg ×2 at 0.5000 0.7515 0.0000; neighbours 6 O at 2.11–2.17 Å
Mg ×2 at 0.5000 0.0000 0.2485; neighbours 6 O at 2.12–2.17 Å
Mg ×2 at 0.5000 0.5000 0.2401; neighbours 6 O at 2.05–2.22 Å
Mg ×4 at 0.0000 0.7559 0.2432; neighbours 6 O at 2.07–2.20 Å
Zn ×1 at 0.0000 0.0000 0.5000; neighbours 6 O at 1.94–2.22 Å
O ×2 at 0.0000 0.0000 0.2403; neighbours 5 Mg at 2.05–2.17 Å, 1 Zn at 2.22 Å
O ×2 at 0.0000 0.5000 0.2286; neighbours 5 Mg at 1.95–2.18 Å, 1 Sr at 2.32 Å
O ×4 at 0.5000 0.7502 0.2502; neighbours 6 Mg at 2.12–2.17 Å
O ×1 at 0.5000 0.0000 0.5000; neighbours 4 Mg at 2.04–2.15 Å, 2 Zn at 2.17 Å
O ×1 at 0.5000 0.5000 0.5000; neighbours 2 Sr at 2.17 Å, 4 Mg at 2.21 Å
O ×1 at 0.5000 0.0000 0.0000; neighbours 6 Mg at 2.11–2.17 Å
O ×1 at 0.5000 0.5000 0.0000; neighbours 6 Mg at 2.05–2.17 Å
O ×2 at 0.0000 0.7710 0.5000; neighbours 1 Zn at 1.94 Å, 4 Mg at 2.17–2.20 Å, 1 Sr at 2.30 Å
O ×2 at 0.0000 0.7533 0.0000; neighbours 6 Mg at 2.08–2.17 Å
Volume 314.4 Å³ per formula unit, formation energy -9074 kJ/mol

### SrMg14ZnO16
Space group P4/mmm (No. 123), 32 atoms in the conventional cell
Cell: a = 8.520 Å, c = 4.324 Å
Sr ×1 at 0.5000 0.5000 0.0000; neighbours 6 O at 2.16–2.31 Å
Mg ×2 at 0.0000 0.5000 0.0000; neighbours 6 O at 1.95–2.16 Å
Mg ×4 at 0.0000 0.2486 0.5000; neighbours 6 O at 2.12–2.16 Å
Mg ×4 at 0.5000 0.2402 0.5000; neighbours 6 O at 2.05–2.21 Å
Mg ×4 at 0.2443 0.2443 0.0000; neighbours 6 O at 2.08–2.18 Å
Zn ×1 at 0.0000 0.0000 0.0000; neighbours 6 O at 2.11–2.16 Å
O ×4 at 0.2482 0.0000 0.0000; neighbours 5 Mg at 2.08–2.16 Å, 1 Zn at 2.11 Å
O ×4 at 0.2285 0.5000 0.0000; neighbours 5 Mg at 1.95–2.18 Å, 1 Sr at 2.31 Å
O ×4 at 0.2495 0.2495 0.5000; neighbours 6 Mg at 2.13–2.16 Å
O ×1 at 0.0000 0.0000 0.5000; neighbours 4 Mg at 2.12 Å, 2 Zn at 2.16 Å
O ×2 at 0.0000 0.5000 0.5000; neighbours 6 Mg at 2.05–2.16 Å
O ×1 at 0.5000 0.5000 0.5000; neighbours 2 Sr at 2.16 Å, 4 Mg at 2.21 Å
Volume 313.9 Å³ per formula unit, formation energy -9071 kJ/mol

### SrMg6ZnO8
Space group P4/mmm (No. 123), 16 atoms in the conventional cell
Cell: a = 4.439 Å, c = 8.564 Å
Sr ×1 at 0.5000 0.5000 0.5000; neighbours 6 O at 2.22–2.33 Å
Mg ×1 at 0.0000 0.0000 0.0000; neighbours 6 O at 2.13–2.22 Å
Mg ×1 at 0.0000 0.0000 0.5000; neighbours 6 O at 2.15–2.22 Å
Mg ×4 at 0.5000 0.0000 0.2383; neighbours 6 O at 2.04–2.24 Å
Zn ×1 at 0.5000 0.5000 0.0000; neighbours 6 O at 1.95–2.22 Å
O ×2 at 0.5000 0.5000 0.2277; neighbours 1 Zn at 1.95 Å, 4 Mg at 2.22 Å, 1 Sr at 2.33 Å
O ×2 at 0.0000 0.0000 0.2485; neighbours 6 Mg at 2.13–2.22 Å
O ×2 at 0.5000 0.0000 0.0000; neighbours 4 Mg at 2.04–2.22 Å, 2 Zn at 2.22 Å
O ×2 at 0.5000 0.0000 0.5000; neighbours 2 Sr at 2.22 Å, 4 Mg at 2.22–2.24 Å
Volume 168.7 Å³ per formula unit, formation energy -4235 kJ/mol

### Mg2Ta4O9
Space group C2/c (No. 15), 60 atoms in the conventional cell
Cell: a = 9.322 Å, b = 5.248 Å, c = 13.453 Å, β = 91.85 °
Mg ×8 at 0.4758 0.5296 0.1436; neighbours 6 O at 1.90–2.53 Å
Ta ×8 at 0.3200 0.9676 0.0155; neighbours 6 O at 2.07–2.24 Å, 2 Ta at 2.61–2.66 Å
Ta ×8 at 0.3342 0.0573 0.3225; neighbours 6 O at 1.95–2.14 Å, 1 Ta at 2.61 Å
O ×8 at 0.3000 0.3203 0.0902; neighbours 1 Mg at 2.08 Å, 3 Ta at 2.10–2.14 Å
O ×8 at 0.1303 0.8672 0.0805; neighbours 1 Mg at 1.90 Å, 3 Ta at 2.07–2.24 Å
O ×8 at 0.0141 0.3785 0.0856; neighbours 1 Mg at 2.03 Å, 3 Ta at 2.07–2.24 Å
O ×8 at 0.3378 0.7146 0.2366; neighbours 2 Ta at 1.95–2.14 Å, 2 Mg at 2.07–2.53 Å
O ×4 at 0.5000 0.2333 0.2500; neighbours 2 Ta at 2.07 Å, 2 Mg at 2.12 Å
Volume 164.4 Å³ per formula unit, formation energy -3857 kJ/mol

### MgTa2O6
Space group P4_2/mnm (No. 136), 18 atoms in the conventional cell
Cell: a = 4.706 Å, c = 9.167 Å
Mg ×2 at 0.0000 0.0000 0.0000; neighbours 6 O at 2.07–2.09 Å
Ta ×4 at 0.5000 0.5000 0.8321; neighbours 6 O at 1.97–1.99 Å
O ×8 at 0.7019 0.7019 0.6753; neighbours 2 Ta at 1.97–1.99 Å, 1 Mg at 2.09 Å
O ×4 at 0.3105 0.3105 0.0000; neighbours 2 Ta at 1.99 Å, 1 Mg at 2.07 Å
Volume 101.5 Å³ per formula unit, formation energy -2732 kJ/mol


## Relaxed crystal structures (±0.7 kcal/mol per atom)

MgTb2V2O8
Space group C2 (No. 5), 26 atoms in the conventional cell
Cell: a = 6.412 Å, b = 10.180 Å, c = 6.168 Å, β = 121.23 °
Tb ×2 at 0.5000 0.3476 0.5000; neighbours 8 O at 2.25–2.54 Å
Tb ×2 at 0.5000 0.6300 0.0000; neighbours 8 O at 2.33–2.55 Å
Mg ×2 at 0.5000 0.6417 0.5000; neighbours 4 O at 1.93–1.95 Å
V ×2 at 0.5000 0.1187 0.0000; neighbours 4 O at 1.77–1.80 Å
V ×2 at 0.5000 0.9051 0.5000; neighbours 4 O at 1.73–1.89 Å
O ×4 at 0.7835 0.9782 0.6773; neighbours 1 V at 1.73 Å, 2 Tb at 2.33–2.54 Å
O ×4 at 0.5949 0.2050 0.8168; neighbours 1 V at 1.77 Å, 2 Tb at 2.25–2.36 Å
O ×4 at 0.7812 0.0350 0.2114; neighbours 1 V at 1.80 Å, 1 Mg at 1.93 Å, 2 Tb at 2.49–2.55 Å
O ×4 at 0.5859 0.7779 0.3374; neighbours 1 V at 1.89 Å, 1 Mg at 1.95 Å, 2 Tb at 2.39–2.41 Å
Volume 172.1 Å³ per formula unit, formation energy -914 kcal/mol

MgTb4W2O12
Space group P1 (No. 1), 19 atoms in the conventional cell
Cell: a = 5.434 Å, b = 5.661 Å, c = 8.171 Å, α = 93.62 °, β = 90.83 °, γ = 91.49 °
Tb ×1 at 0.4771 0.2302 0.3551; neighbours 7 O at 2.23–2.43 Å
Tb ×1 at 0.9805 0.2351 0.6183; neighbours 7 O at 2.21–2.61 Å
Tb ×1 at 0.0210 0.7250 0.3490; neighbours 7 O at 2.22–2.46 Å
Tb ×1 at 0.5297 0.7476 0.6275; neighbours 7 O at 2.23–2.56 Å
Mg ×1 at 0.0039 0.6380 0.8885; neighbours 5 O at 1.97–2.06 Å
W ×1 at 0.9671 0.0956 0.0131; neighbours 5 O at 1.79–2.27 Å
W ×1 at 0.5078 0.5414 0.0030; neighbours 6 O at 1.82–2.24 Å
O ×1 at 0.1630 0.0516 0.1867; neighbours 1 W at 1.79 Å, 2 Tb at 2.34–2.46 Å
O ×1 at 0.1736 0.3326 0.9100; neighbours 2 W at 1.97–2.24 Å, 1 Mg at 2.00 Å, 1 Tb at 2.61 Å
O ×1 at 0.7484 0.9841 0.4605; neighbours 4 Tb at 2.21–2.29 Å
O ×1 at 0.2502 0.4859 0.5197; neighbours 4 Tb at 2.21–2.37 Å
O ×1 at 0.6955 0.2558 0.1017; neighbours 2 W at 1.88–2.13 Å, 1 Tb at 2.41 Å
O ×1 at 0.6992 0.4600 0.8071; neighbours 1 W at 1.96 Å, 1 Mg at 2.00 Å, 2 Tb at 2.45–2.50 Å
O ×1 at 0.3459 0.5540 0.1961; neighbours 1 W at 1.82 Å, 2 Tb at 2.37–2.43 Å
O ×1 at 0.3412 0.7752 0.8846; neighbours 1 W at 1.93 Å, 1 Mg at 1.97 Å, 1 Tb at 2.35 Å
O ×1 at 0.7570 0.4871 0.4691; neighbours 4 Tb at 2.22–2.30 Å
O ×1 at 0.8038 0.7439 0.0850; neighbours 1 Mg at 2.02 Å, 2 W at 2.03–2.27 Å, 1 Tb at 2.45 Å
O ×1 at 0.2550 0.9829 0.5137; neighbours 4 Tb at 2.23–2.30 Å
O ×1 at 0.8751 0.9495 0.8062; neighbours 1 W at 1.89 Å, 1 Mg at 2.06 Å, 2 Tb at 2.36–2.56 Å
Volume 250.7 Å³ per formula unit, formation energy -1352 kcal/mol

Mg2TcO4
Space group Imma (No. 74), 28 atoms in the conventional cell
Cell: a = 5.959 Å, b = 6.020 Å, c = 8.563 Å
Mg ×4 at 0.5000 0.7500 0.8624; neighbours 4 O at 1.95–2.01 Å
Mg ×4 at 0.2500 0.2500 0.7500; neighbours 6 O at 2.05–2.11 Å
Tc ×4 at 0.0000 0.5000 0.0000; neighbours 6 O at 1.99–2.04 Å
O ×8 at 0.2303 0.2500 0.9964; neighbours 2 Mg at 2.01–2.11 Å, 2 Tc at 2.04 Å
O ×8 at 0.0000 0.4834 0.7677; neighbours 3 Mg at 1.95–2.05 Å, 1 Tc at 1.99 Å
Volume 76.8 Å³ per formula unit, formation energy -390 kcal/mol

Mg3Te4O11
Space group P-1 (No. 2), 36 atoms in the conventional cell
Cell: a = 8.122 Å, b = 8.347 Å, c = 8.873 Å, α = 64.06 °, β = 69.42 °, γ = 71.81 °
Mg ×2 at 0.4190 0.0277 0.3542; neighbours 5 O at 1.97–2.13 Å
Mg ×2 at 0.9633 0.2007 0.6596; neighbours 5 O at 2.02–2.13 Å
Mg ×2 at 0.4576 0.6592 0.0920; neighbours 6 O at 2.01–2.48 Å
Te ×2 at 0.2467 0.7211 0.7589; neighbours 3 O at 1.86–1.98 Å
Te ×2 at 0.8306 0.6262 0.7716; neighbours 3 O at 1.88–1.89 Å
Te ×2 at 0.3072 0.4418 0.5498; neighbours 4 O at 1.86–2.22 Å
Te ×2 at 0.8047 0.9109 0.0534; neighbours 3 O at 1.86–1.91 Å
O ×2 at 0.8415 0.8299 0.5614; neighbours 1 Te at 1.89 Å, 2 Mg at 2.10–2.13 Å
O ×2 at 0.3651 0.2286 0.1290; neighbours 1 Te at 1.88 Å, 2 Mg at 2.01–2.06 Å
O ×2 at 0.4267 0.8485 0.6004; neighbours 1 Te at 1.86 Å, 2 Mg at 2.05–2.08 Å
O ×2 at 0.6669 0.3874 0.0441; neighbours 1 Te at 1.86 Å, 2 Mg at 2.04–2.48 Å
O ×2 at 0.2846 0.4914 0.2899; neighbours 2 Te at 1.88–2.22 Å, 1 Mg at 2.09 Å
O ×2 at 0.9159 0.6232 0.3351; neighbours 1 Te at 1.86 Å, 1 Mg at 2.03 Å
O ×2 at 0.7835 0.3082 0.5146; neighbours 1 Te at 1.88 Å, 1 Mg at 2.02 Å
O ×2 at 0.6509 0.5233 0.2507; neighbours 2 Te at 1.98–2.07 Å, 1 Mg at 2.19 Å
O ×2 at 0.1088 0.9942 0.8345; neighbours 1 Te at 1.91 Å, 1 Mg at 2.11 Å
O ×2 at 0.2571 0.8715 0.1225; neighbours 1 Te at 1.87 Å, 2 Mg at 2.04–2.13 Å
O ×2 at 0.4106 0.1192 0.7792; neighbours 1 Te at 1.86 Å, 1 Mg at 1.97 Å
Volume 248.7 Å³ per formula unit, formation energy -752 kcal/mol

Mg3TeO6
Space group R-3 (No. 148), 60 atoms in the conventional cell
Cell: a = 8.558 Å, c = 10.280 Å
Mg ×18 at 0.7348 0.7751 0.7112; neighbours 6 O at 2.01–2.26 Å
Te ×3 at 0.6667 0.3333 0.3333; neighbours 6 O at 1.91 Å
Te ×3 at 0.0000 0.0000 0.5000; neighbours 6 O at 1.90 Å
O ×18 at 0.0252 0.1855 0.3849; neighbours 1 Te at 1.90 Å, 3 Mg at 2.04–2.15 Å
O ×18 at 0.3622 0.8678 0.5675; neighbours 1 Te at 1.91 Å, 3 Mg at 2.01–2.26 Å
Volume 108.7 Å³ per formula unit, formation energy -567 kcal/mol

MgTeO4
Space group P2/c (No. 13), 12 atoms in the conventional cell
Cell: a = 4.668 Å, b = 5.566 Å, c = 5.002 Å, β = 93.12 °
Mg ×2 at 0.0000 0.1531 0.2500; neighbours 6 O at 2.01–2.13 Å
Te ×2 at 0.5000 0.6661 0.2500; neighbours 6 O at 1.83–2.01 Å
O ×4 at 0.2402 0.1231 0.5951; neighbours 1 Te at 1.83 Å, 2 Mg at 2.01–2.08 Å
O ×4 at 0.2826 0.3957 0.0660; neighbours 2 Te at 1.95–2.01 Å, 1 Mg at 2.13 Å
Volume 64.9 Å³ per formula unit, formation energy -259 kcal/mol